# Relaxed crystal structures (computed, from a machine-learned potential, ±0.05 eV per atom)

### TiPt2In
Space group P4/mmm (No. 123), 4 atoms in the conventional cell
Cell: a = 3.224 Å, c = 6.341 Å
Ti ×1 at 0.5000 0.5000 0.5000; neighbours 8 Pt at 2.68 Å, 2 In at 3.17 Å, 4 Ti at 3.22 Å
In ×1 at 0.5000 0.5000 0.0000; neighbours 8 Pt at 2.89 Å, 2 Ti at 3.17 Å, 4 In at 3.22 Å
Pt ×2 at 0.0000 0.0000 0.2790; neighbours 4 Ti at 2.68 Å, 5 Pt at 2.80–3.22 Å, 4 In at 2.89 Å
Volume 65.9 Å³ per formula unit, formation energy −2.83 eV per formula unit

### NbCo3
Space group Pm-3m (No. 221), 4 atoms in the conventional cell
Cell: a = 3.636 Å
Nb ×1 at 0.0000 0.0000 0.0000; neighbours 12 Co at 2.57 Å, 6 Nb at 3.64 Å
Co ×3 at 0.5000 0.5000 0.0000; neighbours 8 Co at 2.57 Å, 4 Nb at 2.57 Å
Volume 48.1 Å³ per formula unit, formation energy −0.68 eV per formula unit